## Crystal structures (calculated, from a machine-learned potential, ±1.2 kcal/mol per atom)

Fe4OF7
Space group Cc (No. 9), 48 atoms in the conventional cell
Cell: a = 11.319 Å, b = 9.312 Å, c = 5.683 Å, β = 110.81 °
Fe ×4 at 0.8788 0.6297 0.5206; neighbours 5 F at 2.00–2.18 Å, 1 O at 2.03 Å
Fe ×4 at 0.6244 0.6243 0.0038; neighbours 6 F at 1.97–2.09 Å
Fe ×4 at 0.1138 0.3638 0.4925; neighbours 1 O at 1.81 Å, 5 F at 1.96–2.10 Å
Fe ×4 at 0.8771 0.8711 0.9831; neighbours 1 O at 1.94 Å, 5 F at 2.07–2.17 Å
O ×4 at 0.9608 0.7214 0.8645; neighbours 3 Fe at 1.81–2.03 Å
F ×4 at 0.9484 0.7777 0.3501; neighbours 3 Fe at 2.00–2.14 Å
F ×4 at 0.8015 0.5284 0.1589; neighbours 3 Fe at 2.01–2.15 Å
F ×4 at 0.5477 0.5189 0.6623; neighbours 3 Fe at 1.97–2.10 Å
F ×4 at 0.0628 0.5243 0.6658; neighbours 3 Fe at 1.98–2.18 Å
F ×4 at 0.1941 0.2733 0.8291; neighbours 3 Fe at 1.99–2.14 Å
F ×4 at 0.2032 0.7717 0.8508; neighbours 3 Fe at 1.96–2.09 Å
F ×4 at 0.2875 0.5271 0.1185; neighbours 3 Fe at 2.07–2.17 Å
Volume 140.0 Å³ per formula unit, formation energy -647 kcal/mol

Co2Ge
Space group Pnma (No. 62), 12 atoms in the conventional cell
Cell: a = 5.014 Å, b = 3.812 Å, c = 7.203 Å
Co ×4 at 0.8247 0.7500 0.4364; neighbours 5 Ge at 2.34–2.67 Å, 8 Co at 2.56–2.75 Å
Co ×4 at 0.4612 0.7500 0.7209; neighbours 5 Ge at 2.41–2.61 Å, 8 Co at 2.54–2.74 Å
Ge ×4 at 0.7955 0.7500 0.1064; neighbours 10 Co at 2.34–2.67 Å
Volume 34.4 Å³ per formula unit, formation energy -11 kcal/mol

K2CuLuCl6
Space group Fm-3m (No. 225), 40 atoms in the conventional cell
Cell: a = 10.117 Å
K ×8 at 0.2500 0.2500 0.7500; neighbours 12 Cl at 3.58 Å
Lu ×4 at 0.5000 0.5000 0.0000; neighbours 6 Cl at 2.55 Å
Cu ×4 at 0.0000 0.0000 0.5000; neighbours 6 Cl at 2.51 Å
Cl ×24 at 0.7519 0.0000 0.5000; neighbours 1 Cu at 2.51 Å, 1 Lu at 2.55 Å, 4 K at 3.58 Å
Volume 258.9 Å³ per formula unit, formation energy -479 kcal/mol

RbK2YI6
Space group Fm-3m (No. 225), 40 atoms in the conventional cell
Cell: a = 12.672 Å
K ×8 at 0.2500 0.2500 0.7500
Rb ×4 at 0.0000 0.0000 0.5000; neighbours 6 I at 3.36 Å
Y ×4 at 0.0000 0.0000 0.0000; neighbours 6 I at 2.98 Å
I ×24 at 0.7350 0.0000 0.5000; neighbours 1 Y at 2.98 Å, 1 Rb at 3.36 Å
Volume 508.7 Å³ per formula unit, formation energy -357 kcal/mol

ReC2
Space group P-3m1 (No. 164), 6 atoms in the conventional cell
Cell: a = 2.541 Å, c = 12.287 Å
Re ×2 at 0.3333 0.6667 0.1944; neighbours 1 C at 2.16 Å, 6 Re at 2.54 Å
C ×2 at 0.3333 0.6667 0.0185; neighbours 3 C at 1.54 Å, 1 Re at 2.16 Å
C ×2 at 0.6667 0.3333 0.5001; neighbours 3 C at 1.47 Å
Volume 34.4 Å³ per formula unit, formation energy 53 kcal/mol

LiMnP
Space group P4/nmm (No. 129), 6 atoms in the conventional cell, origin choice 2
Cell: a = 3.883 Å, c = 6.264 Å
Li ×2 at 0.2500 0.2500 0.3621; neighbours 5 P at 2.53–2.86 Å, 4 Mn at 2.99 Å
Mn ×2 at 0.2500 0.7500 0.0000; neighbours 4 P at 2.43 Å, 4 Mn at 2.75 Å, 4 Li at 2.99 Å
P ×2 at 0.2500 0.2500 0.7659; neighbours 4 Mn at 2.43 Å, 5 Li at 2.53–2.86 Å
Volume 47.2 Å³ per formula unit, formation energy -46 kcal/mol

Na3GaTi3Si3S3O24
Space group P1 (No. 1), 111 atoms in the conventional cell
Cell: a = 8.583 Å, b = 8.619 Å, c = 21.710 Å, α = 90.40 °, β = 90.35 °, γ = 119.77 °
Na: neighbours 6 to 8 O at 2.23–3.04 Å
Ti: neighbours 6 O at 1.76–2.25 Å
Ga: neighbours 5 to 6 O at 1.80–2.25 Å
Si: neighbours 4 O at 1.58–1.66 Å
S: neighbours 4 O at 1.44–1.51 Å
O: neighbours 0 to 1 S at 1.44–1.51 Å, 0 to 1 Ga at 1.80–2.25 Å, 0 to 1 Si at 1.58–1.66 Å, 0 to 2 Na at 2.23–3.04 Å, 0 to 1 Ti at 1.76–2.25 Å
Volume 464.7 Å³ per formula unit, formation energy -2124 kcal/mol

SrMgP2O7
Space group P2_1/c (No. 14), 44 atoms in the conventional cell
Cell: a = 5.288 Å, b = 8.247 Å, c = 13.658 Å, β = 112.19 °
Sr ×4 at 0.4924 0.6618 0.2789; neighbours 9 O at 2.51–3.35 Å
Mg ×4 at 0.7850 0.8514 0.1089; neighbours 5 O at 1.97–2.09 Å
P ×4 at 0.9219 0.4656 0.1669; neighbours 4 O at 1.50–1.59 Å
P ×4 at 0.1648 0.7004 0.4803; neighbours 4 O at 1.51–1.60 Å
O ×4 at 0.2269 0.5974 0.3994; neighbours 1 P at 1.52 Å, 1 Mg at 2.03 Å, 1 Sr at 2.59 Å
O ×4 at 0.8793 0.6675 0.4768; neighbours 1 P at 1.52 Å, 1 Mg at 2.05 Å, 1 Sr at 2.71 Å
O ×4 at 0.3918 0.6891 0.5885; neighbours 1 P at 1.51 Å, 1 Mg at 2.02 Å, 2 Sr at 2.74–3.35 Å
O ×4 at 0.8117 0.8838 0.2645; neighbours 1 P at 1.52 Å, 1 Mg at 2.09 Å, 2 Sr at 2.55–2.73 Å
O ×4 at 0.1767 0.6137 0.9479; neighbours 2 P at 1.59 Å
O ×4 at 0.0254 0.3581 0.8467; neighbours 1 P at 1.50 Å, 1 Mg at 1.97 Å, 1 Sr at 2.63 Å
O ×4 at 0.2965 0.5624 0.7889; neighbours 1 P at 1.51 Å, 2 Sr at 2.51 Å
Volume 137.9 Å³ per formula unit, formation energy -773 kcal/mol